## Crystal structures (calculated, from a machine-learned potential, ±1.2 kcal/mol per atom)

CoU8Se17
Space group C2/m (No. 12), 52 atoms in the conventional cell
Cell: a = 13.781 Å, b = 8.719 Å, c = 10.801 Å, β = 101.79 °
U ×8; neighbours 8 Se at 2.85–3.05 Å
U ×4; neighbours 8 Se at 2.86–2.93 Å
U ×4; neighbours 8 Se at 2.84–3.07 Å
Co ×2; neighbours 6 Se at 2.35–2.49 Å
Se ×8; neighbours 4 U at 2.88–2.96 Å
Se ×8; neighbours 1 Co at 2.49 Å, 3 U at 2.84–3.03 Å
Se ×4; neighbours 1 Co at 2.35 Å, 3 U at 2.85–2.90 Å
Se ×4; neighbours 4 U at 2.86–2.96 Å
Se ×4; neighbours 4 U at 2.87–2.92 Å
Se ×4; neighbours 4 U at 2.97–3.07 Å
Se ×2; neighbours 6 U at 2.93–3.05 Å
Volume 635.2 Å³ per formula unit, formation energy -888 kcal/mol

CoUSe3
Space group Pnma (No. 62), 20 atoms in the conventional cell
Cell: a = 7.293 Å, b = 8.994 Å, c = 6.182 Å
U ×4; neighbours 9 Se at 2.81–3.72 Å
Co ×4; neighbours 6 Se at 2.42–2.62 Å
Se ×4; neighbours 2 Co at 2.42 Å, 3 U at 2.81–3.72 Å
Se ×8; neighbours 2 Co at 2.49–2.62 Å, 3 U at 2.85–3.07 Å
Volume 101.4 Å³ per formula unit, formation energy -123 kcal/mol

Co2VSe4
Space group C2/m (No. 12), 14 atoms in the conventional cell
Cell: a = 12.524 Å, b = 3.495 Å, c = 6.269 Å, β = 119.86 °
V ×2; neighbours 6 Se at 2.50–2.52 Å
Co ×4; neighbours 6 Se at 2.35–2.48 Å
Se ×4; neighbours 3 Co at 2.35–2.38 Å, 1 V at 2.50 Å
Se ×4; neighbours 3 Co at 2.45–2.48 Å, 2 V at 2.52 Å
Volume 119.0 Å³ per formula unit, formation energy -88 kcal/mol

Co2VSe4
Space group Cm (No. 8), 14 atoms in the conventional cell
Cell: a = 12.431 Å, b = 3.434 Å, c = 6.010 Å, β = 116.06 °
V ×2; neighbours 6 Se at 2.37–2.65 Å
Co ×2; neighbours 6 Se at 2.38–2.48 Å
Co ×2; neighbours 6 Se at 2.37–2.55 Å
Se ×2; neighbours 3 Co at 2.44–2.50 Å, 2 V at 2.57 Å
Se ×2; neighbours 4 Co at 2.48–2.55 Å, 1 V at 2.65 Å
Se ×2; neighbours 2 Co at 2.37–2.40 Å, 2 V at 2.43 Å
Se ×2; neighbours 1 V at 2.37 Å, 3 Co at 2.38 Å
Volume 115.2 Å³ per formula unit, formation energy -89 kcal/mol

Zn4CoSe5
Space group Cm (No. 8), 20 atoms in the conventional cell
Cell: a = 13.232 Å, b = 3.991 Å, c = 9.771 Å, β = 119.52 °
Zn ×2; neighbours 4 Se at 2.45 Å
Zn ×2; neighbours 4 Se at 2.45 Å
Zn ×2; neighbours 4 Se at 2.45 Å
Zn ×2; neighbours 4 Se at 2.45 Å
Co ×2; neighbours 4 Se at 2.43 Å
Se ×2; neighbours 4 Zn at 2.45 Å
Se ×2; neighbours 2 Co at 2.43 Å, 2 Zn at 2.45 Å
Se ×2; neighbours 1 Co at 2.43 Å, 3 Zn at 2.45 Å
Se ×2; neighbours 4 Zn at 2.45 Å
Se ×2; neighbours 1 Co at 2.43 Å, 3 Zn at 2.45 Å
Volume 224.5 Å³ per formula unit, formation energy -181 kcal/mol

Co3Si
Space group P6_3/mmc (No. 194), 8 atoms in the conventional cell
Cell: a = 4.952 Å, c = 3.964 Å
Co ×6; neighbours 4 Si at 2.44–2.48 Å, 8 Co at 2.45–2.48 Å
Si ×2; neighbours 12 Co at 2.44–2.48 Å
Volume 42.1 Å³ per formula unit, formation energy -21 kcal/mol
Same arrangement of atoms: Mg3Bi, Fe3Ge, Ni3Sn, Li3Mg